Crystal structures (computed, ±1.2 kcal/mol per atom)

IrNb3S8
Space group P1 (No. 1), 12 atoms in the conventional cell
Cell: a = 6.659 Å, b = 6.662 Å, c = 6.723 Å, α = 60.66 °, β = 75.69 °, γ = 60.34 °
Nb ×1; neighbours 6 S at 2.38–2.57 Å
Nb ×1; neighbours 6 S at 2.38–2.57 Å
Nb ×1; neighbours 6 S at 2.42–2.51 Å
Ir ×1; neighbours 6 S at 2.40–2.42 Å
S ×1; neighbours 1 Ir at 2.40 Å, 2 Nb at 2.51–2.53 Å
S ×1; neighbours 3 Nb at 2.44–2.49 Å
S ×1; neighbours 2 Nb at 2.38–2.57 Å, 1 Ir at 2.41 Å
S ×1; neighbours 1 Ir at 2.41 Å, 2 Nb at 2.41 Å
S ×1; neighbours 2 Nb at 2.38–2.57 Å, 1 Ir at 2.41 Å
S ×1; neighbours 1 Ir at 2.40 Å, 2 Nb at 2.50–2.52 Å
S ×1; neighbours 2 Nb at 2.41 Å, 1 Ir at 2.42 Å
S ×1; neighbours 3 Nb at 2.43–2.49 Å
Volume 225.9 Å³ per formula unit, formation energy -262 kcal/mol

IrNb4Se10
Space group P1 (No. 1), 15 atoms in the conventional cell
Cell: a = 5.995 Å, b = 7.200 Å, c = 8.687 Å, α = 109.50 °, β = 110.09 °, γ = 91.23 °
Nb ×1; neighbours 6 Se at 2.49–2.74 Å
Nb ×1; neighbours 6 Se at 2.48–2.77 Å
Nb ×1; neighbours 6 Se at 2.46–2.77 Å
Nb ×1; neighbours 6 Se at 2.45–2.77 Å
Ir ×1; neighbours 6 Se at 2.50–2.55 Å
Se ×1; neighbours 2 Nb at 2.46–2.74 Å, 1 Ir at 2.55 Å
Se ×1; neighbours 2 Nb at 2.46–2.74 Å, 1 Ir at 2.53 Å
Se ×1; neighbours 3 Nb at 2.51–2.65 Å
Se ×1; neighbours 3 Nb at 2.47–2.77 Å
Se ×1; neighbours 2 Nb at 2.49–2.74 Å, 1 Ir at 2.52 Å
Se ×1; neighbours 2 Nb at 2.48–2.60 Å, 1 Ir at 2.50 Å
Se ×1; neighbours 3 Nb at 2.49–2.77 Å
Se ×1; neighbours 1 Ir at 2.51 Å, 2 Nb at 2.59–2.70 Å
Se ×1; neighbours 2 Nb at 2.45–2.77 Å, 1 Ir at 2.54 Å
Se ×1; neighbours 3 Nb at 2.51–2.69 Å
Volume 328.0 Å³ per formula unit, formation energy -281 kcal/mol

IrNb9Se20
Space group P1 (No. 1), 30 atoms in the conventional cell
Cell: a = 6.946 Å, b = 9.346 Å, c = 11.010 Å, α = 78.06 °, β = 81.10 °, γ = 68.69 °
Nb ×1; neighbours 6 Se at 2.45–2.76 Å
Nb ×1; neighbours 6 Se at 2.45–2.74 Å
Nb ×1; neighbours 6 Se at 2.50–2.73 Å
Nb ×1; neighbours 6 Se at 2.60–2.65 Å
Nb ×1; neighbours 6 Se at 2.44–2.76 Å
Nb ×1; neighbours 6 Se at 2.50–2.70 Å
Nb ×1; neighbours 6 Se at 2.49–2.75 Å
Nb ×1; neighbours 6 Se at 2.60–2.66 Å
Nb ×1; neighbours 6 Se at 2.49–2.76 Å
Ir ×1; neighbours 6 Se at 2.49–2.54 Å
Se ×1; neighbours 2 Nb at 2.45–2.76 Å, 1 Ir at 2.52 Å
Se ×1; neighbours 3 Nb at 2.49–2.67 Å
Se ×1; neighbours 2 Nb at 2.45–2.76 Å, 1 Ir at 2.51 Å
Se ×1; neighbours 1 Ir at 2.49 Å, 2 Nb at 2.52–2.56 Å
Se ×1; neighbours 3 Nb at 2.49–2.67 Å
Se ×1; neighbours 1 Ir at 2.54 Å, 2 Nb at 2.61–2.70 Å
Se ×1; neighbours 3 Nb at 2.48–2.73 Å
Se ×1; neighbours 1 Ir at 2.52 Å, 2 Nb at 2.62–2.64 Å
Se ×1; neighbours 3 Nb at 2.49–2.64 Å
Se ×1; neighbours 3 Nb at 2.48–2.76 Å
Se ×1; neighbours 1 Ir at 2.51 Å, 2 Nb at 2.67–2.69 Å
Se ×1; neighbours 3 Nb at 2.55–2.64 Å
Se ×1; neighbours 3 Nb at 2.54–2.66 Å
Se ×1; neighbours 3 Nb at 2.60–2.68 Å
Se ×1; neighbours 3 Nb at 2.50–2.65 Å
Se ×1; neighbours 3 Nb at 2.44–2.75 Å
Se ×1; neighbours 3 Nb at 2.50–2.65 Å
Se ×1; neighbours 3 Nb at 2.56–2.61 Å
Se ×1; neighbours 3 Nb at 2.55–2.60 Å
Se ×1; neighbours 3 Nb at 2.49–2.65 Å
Volume 649.0 Å³ per formula unit, formation energy -612 kcal/mol

Ir2Nb3Se10
Space group P1 (No. 1), 15 atoms in the conventional cell
Cell: a = 5.914 Å, b = 7.200 Å, c = 8.640 Å, α = 108.50 °, β = 109.43 °, γ = 90.63 °
Nb ×1; neighbours 6 Se at 2.45–2.80 Å
Nb ×1; neighbours 6 Se at 2.45–2.70 Å
Nb ×1; neighbours 6 Se at 2.45–2.78 Å
Ir ×1; neighbours 6 Se at 2.49–2.54 Å
Ir ×1; neighbours 6 Se at 2.50–2.53 Å
Se ×1; neighbours 1 Ir at 2.54 Å, 2 Nb at 2.57–2.68 Å
Se ×1; neighbours 1 Ir at 2.53 Å, 2 Nb at 2.57–2.67 Å
Se ×1; neighbours 2 Nb at 2.45–2.78 Å, 1 Ir at 2.50 Å
Se ×1; neighbours 1 Nb at 2.45 Å, 2 Ir at 2.52 Å
Se ×1; neighbours 2 Nb at 2.45–2.80 Å, 1 Ir at 2.51 Å
Se ×1; neighbours 2 Ir at 2.50 Å, 1 Nb at 2.70 Å
Se ×1; neighbours 1 Ir at 2.52 Å, 2 Nb at 2.55–2.73 Å
Se ×1; neighbours 1 Ir at 2.49 Å, 2 Nb at 2.51–2.56 Å
Se ×1; neighbours 1 Ir at 2.50 Å, 2 Nb at 2.51–2.56 Å
Se ×1; neighbours 1 Ir at 2.52 Å, 2 Nb at 2.56–2.74 Å
Volume 326.3 Å³ per formula unit, formation energy -252 kcal/mol

IrNb3Se8
Space group C2/c (No. 15), 48 atoms in the conventional cell
Cell: a = 11.911 Å, b = 6.912 Å, c = 13.745 Å, β = 115.36 °
Nb ×8; neighbours 6 Se at 2.50–2.68 Å
Nb ×4; neighbours 6 Se at 2.56–2.63 Å
Ir ×4; neighbours 6 Se at 2.52 Å
Se ×8; neighbours 1 Ir at 2.52 Å, 2 Nb at 2.53–2.56 Å
Se ×8; neighbours 1 Ir at 2.53 Å, 2 Nb at 2.63–2.66 Å
Se ×8; neighbours 3 Nb at 2.55–2.63 Å
Se ×8; neighbours 2 Nb at 2.50–2.68 Å, 1 Ir at 2.52 Å
Volume 255.7 Å³ per formula unit, formation energy -221 kcal/mol

Ta2NbIr
Space group Fm-3m (No. 225), 16 atoms in the conventional cell
Cell: a = 6.418 Å
Ta ×8; neighbours 4 Ir at 2.78 Å, 4 Nb at 2.78 Å, 6 Ta at 3.21 Å
Nb ×4; neighbours 8 Ta at 2.78 Å, 6 Ir at 3.21 Å
Ir ×4; neighbours 8 Ta at 2.78 Å, 6 Nb at 3.21 Å
Volume 66.1 Å³ per formula unit, formation energy -39 kcal/mol
Same arrangement of atoms: HfZrRh2, Ti2TcPd, Ta2ReRh, MgAu2Al

NbIrTe4
Space group Pmn2_1 (No. 31), 24 atoms in the conventional cell
Cell: a = 3.767 Å, b = 12.465 Å, c = 13.110 Å
Nb ×2; neighbours 6 Te at 2.65–2.90 Å, 2 Ir at 3.04 Å, 2 Nb at 3.77 Å
Nb ×2; neighbours 6 Te at 2.65–2.88 Å, 2 Ir at 3.07 Å, 2 Nb at 3.77 Å
Te ×2; neighbours 3 Nb at 2.85–2.88 Å
Te ×2; neighbours 1 Nb at 2.65 Å, 2 Ir at 2.70 Å
Te ×2; neighbours 3 Ir at 2.64–2.68 Å
Te ×2; neighbours 1 Nb at 2.65 Å, 2 Ir at 2.70 Å
Te ×2; neighbours 3 Ir at 2.64–2.68 Å
Te ×2; neighbours 1 Ir at 2.68 Å, 2 Nb at 2.76 Å
Te ×2; neighbours 3 Nb at 2.86–2.90 Å
Te ×2; neighbours 1 Ir at 2.69 Å, 2 Nb at 2.76 Å
Ir ×2; neighbours 6 Te at 2.64–2.70 Å, 2 Nb at 3.07 Å
Ir ×2; neighbours 6 Te at 2.64–2.70 Å, 2 Nb at 3.04 Å
Volume 153.9 Å³ per formula unit, formation energy -64 kcal/mol

Ti2NbIr
Space group Pm (No. 6), 4 atoms in the conventional cell
Cell: a = 2.841 Å, b = 4.438 Å, c = 5.179 Å, β = 103.05 °
Ti ×1; neighbours 4 Ir at 2.60–3.24 Å, 6 Ti at 2.75–3.08 Å, 4 Nb at 2.77–3.18 Å
Ti ×1; neighbours 4 Nb at 2.65–3.29 Å, 4 Ir at 2.72–3.17 Å, 6 Ti at 2.75–3.08 Å
Nb ×1; neighbours 8 Ti at 2.65–3.29 Å, 4 Ir at 2.73–3.15 Å, 2 Nb at 2.84 Å
Ir ×1; neighbours 8 Ti at 2.60–3.24 Å, 4 Nb at 2.73–3.15 Å, 2 Ir at 2.84 Å
Volume 63.6 Å³ per formula unit, formation energy -35 kcal/mol


Crystal structure (±0.05 eV per atom)

### NdIr5
Space group P6/mmm (No. 191), 6 atoms in the conventional cell
Cell: a = 5.272 Å, c = 4.304 Å
Nd ×1 at 0.0000 0.0000 0.0000; neighbours 18 Ir at 3.04–3.40 Å, 2 Nd at 4.30 Å
Ir ×3 at 0.5000 0.0000 0.5000; neighbours 8 Ir at 2.64 Å, 4 Nd at 3.40 Å
Ir ×2 at 0.3333 0.6667 0.0000; neighbours 9 Ir at 2.64–3.04 Å, 3 Nd at 3.04 Å
Volume 103.6 Å³ per formula unit, formation energy -1.41 eV per formula unit
Same arrangement of atoms: TbCu5, EuAg5, DyCu5, YbNi5